## Relaxed crystal structures (calculated, machine-learned potential, ±0.03 eV/atom)

### Mg14CdHfO16
Space group Pmmm (No. 47), 32 atoms in the conventional cell
Cell: a = 4.293 Å, b = 8.626 Å, c = 8.635 Å
Hf ×1 at 0.5000 0.5000 0.0000; neighbours 6 O at 2.03–2.24 Å
Mg ×1 at 0.5000 0.0000 0.5000; neighbours 6 O at 1.97–2.19 Å
Mg ×1 at 0.5000 0.0000 0.0000; neighbours 6 O at 2.07–2.15 Å
Mg ×2 at 0.0000 0.5000 0.7419; neighbours 6 O at 2.09–2.23 Å
Mg ×2 at 0.0000 0.0000 0.7501; neighbours 6 O at 2.15 Å
Mg ×2 at 0.0000 0.7576 0.5000; neighbours 6 O at 2.09–2.22 Å
Mg ×2 at 0.0000 0.7570 0.0000; neighbours 6 O at 2.10–2.22 Å
Mg ×4 at 0.5000 0.7604 0.7456; neighbours 6 O at 2.07–2.25 Å
Cd ×1 at 0.5000 0.5000 0.5000; neighbours 6 O at 2.15–2.34 Å
O ×2 at 0.5000 0.7716 0.5000; neighbours 5 Mg at 1.97–2.15 Å, 1 Cd at 2.34 Å
O ×2 at 0.5000 0.7597 0.0000; neighbours 5 Mg at 2.07–2.20 Å, 1 Hf at 2.24 Å
O ×4 at 0.0000 0.7510 0.7510; neighbours 6 Mg at 2.15–2.17 Å
O ×1 at 0.0000 0.5000 0.5000; neighbours 4 Mg at 2.09–2.22 Å, 2 Cd at 2.15 Å
O ×1 at 0.0000 0.5000 0.0000; neighbours 2 Hf at 2.15 Å, 4 Mg at 2.22 Å
O ×1 at 0.0000 0.0000 0.5000; neighbours 6 Mg at 2.09–2.16 Å
O ×1 at 0.0000 0.0000 0.0000; neighbours 6 Mg at 2.10–2.16 Å
O ×2 at 0.5000 0.5000 0.7650; neighbours 1 Hf at 2.03 Å, 4 Mg at 2.16–2.25 Å, 1 Cd at 2.29 Å
O ×2 at 0.5000 0.0000 0.7540; neighbours 6 Mg at 2.07–2.19 Å
Volume 319.8 Å³ per formula unit, formation energy -2.828 eV/atom

---

### NbVO4
Space group C2/c (No. 15), 24 atoms in the conventional cell
Cell: a = 6.462 Å, b = 10.134 Å, c = 4.854 Å, β = 131.45 °
Nb ×4 at 0.0000 0.1322 0.2500; neighbours 8 O at 1.95–2.29 Å
V ×4 at 0.5000 0.0921 0.2500; neighbours 6 O at 1.93–2.13 Å
O ×8 at 0.2333 0.0348 0.7412; neighbours 2 V at 1.94–2.13 Å, 2 Nb at 2.04–2.29 Å
O ×8 at 0.1829 0.2898 0.6587; neighbours 1 V at 1.93 Å, 2 Nb at 1.95–2.19 Å
Volume 59.6 Å³ per formula unit, formation energy -2.686 eV/atom